Relaxed crystal structures (computed, machine-learned potential, ±0.7 kcal/mol per atom)

### CCl4
Space group C2/c (No. 15), 160 atoms in the conventional cell
Cell: a = 19.762 Å, b = 11.071 Å, c = 19.328 Å, β = 111.92 °
C ×8 at 0.3385 0.7135 0.3745
C ×8 at 0.1284 0.6830 0.1231
C ×8 at 0.8805 0.4314 0.1224
C ×8 at 0.0921 0.9650 0.3773
Cl ×8 at 0.3432 0.7946 0.2978
Cl ×8 at 0.2647 0.7667 0.3963
Cl ×8 at 0.4205 0.7347 0.4523
Cl ×8 at 0.3266 0.5585 0.3521
Cl ×8 at 0.2097 0.5994 0.1459
Cl ×8 at 0.1323 0.7722 0.2003
Cl ×8 at 0.0535 0.5833 0.1002
Cl ×8 at 0.1173 0.7779 0.0463
Cl ×8 at 0.9607 0.3453 0.1434
Cl ×8 at 0.8880 0.5237 0.1995
Cl ×8 at 0.8048 0.3342 0.1026
Cl ×8 at 0.8679 0.5239 0.0442
Cl ×8 at 0.1003 0.0408 0.3004
Cl ×8 at 0.1734 0.9849 0.4560
Cl ×8 at 0.0183 0.0245 0.3966
Cl ×8 at 0.0774 0.8099 0.3565
Volume 122.6 Å³ per formula unit, formation energy -34 kcal/mol

### CCl2
Space group P2_1/c (No. 14), 36 atoms in the conventional cell
Cell: a = 10.656 Å, b = 5.993 Å, c = 12.446 Å, β = 111.72 °
C ×4 at 0.6779 0.1624 0.9961
C ×4 at 0.7484 0.9425 0.9899
C ×4 at 0.8301 0.3409 0.5221
Cl ×4 at 0.7192 0.8263 0.8554
Cl ×4 at 0.9402 0.3011 0.6635
Cl ×4 at 0.5712 0.2834 0.8686
Cl ×4 at 0.2309 0.2580 0.9043
Cl ×4 at 0.6236 0.2974 0.6099
Cl ×4 at 0.8894 0.2742 0.9223
Volume 61.5 Å³ per formula unit, formation energy -7 kcal/mol

### C7Cl5
Space group Pbcn (No. 60), 96 atoms in the conventional cell
Cell: a = 4.952 Å, b = 17.726 Å, c = 18.417 Å
C ×8 at 0.5676 0.6862 0.7150
C ×8 at 0.8746 0.7471 0.6305
C ×8 at 0.5629 0.6221 0.6691
C ×8 at 0.6886 0.7534 0.6893
C ×8 at 0.5951 0.8224 0.7228
C ×8 at 0.8986 0.6797 0.5927
C ×8 at 0.7274 0.6187 0.6086
Cl ×8 at 0.9084 0.8181 0.8952
Cl ×8 at 0.7247 0.5417 0.5529
Cl ×8 at 0.8710 0.6702 0.9760
Cl ×8 at 0.6752 0.5525 0.8190
Cl ×8 at 0.6877 0.9083 0.6878
Volume 202.1 Å³ per formula unit, formation energy -3 kcal/mol

### C7Cl8
Space group P2_1/c (No. 14), 60 atoms in the conventional cell
Cell: a = 10.142 Å, b = 10.485 Å, c = 11.249 Å, β = 112.38 °
C ×4 at 0.9994 0.2700 0.9649
C ×4 at 0.1493 0.7611 0.5836
C ×4 at 0.0648 0.3653 0.9204
C ×4 at 0.3969 0.8116 0.7451
C ×4 at 0.0194 0.9555 0.6660
C ×4 at 0.1689 0.9472 0.7142
C ×4 at 0.2370 0.8435 0.6815
Cl ×4 at 0.4804 0.8387 0.6336
Cl ×4 at 0.4991 0.8941 0.8875
Cl ×4 at 0.7537 0.8745 0.5232
Cl ×4 at 0.7430 0.5755 0.6953
Cl ×4 at 0.0631 0.5773 0.7879
Cl ×4 at 0.1024 0.3363 0.5769
Cl ×4 at 0.4162 0.6479 0.7941
Cl ×4 at 0.2181 0.6478 0.5133
Volume 276.5 Å³ per formula unit, formation energy -29 kcal/mol